## Mixtures of solids and their lowest-energy products at 0 K (computed)

Rb2O + As2O5 → 2 RbAsO3
Formation energies (kcal/mol): Rb2O -77.4; As2O5 -218.1; RbAsO3 -185.7.
ΔE = 2×(-185.7) − 1×(-77.4) − 1×(-218.1) ≈ -76 ± 4 kcal/mol

2 Rh2O3 + 3 Re → 4 Rh + 3 ReO2
Formation energies (kcal/mol): Rh2O3 -98.81; Re 0.00; Rh 0.00; ReO2 -106.70.
ΔE = 4×(0.00) + 3×(-106.70) − 2×(-98.81) − 3×(0.00) ≈ -122 ± 6 kcal/mol

---

## Solid-state reactions, energies at 0 K

3 Rb2O + 2 YI3 = 6 RbI + Y2O3   −17.52 ± 0.3 eV
2 Na3N + 3 Ag2O = 3 Na2O + 2 Ag3N   −6.82 ± 0.6 eV
Na2S + ZnI2 = 2 NaI + ZnS   −2.00 ± 0.14 eV
6 KF + Nd2Te3 = 3 K2Te + 2 NdF3   −1.95 ± 0.5 eV
2 Na3N + Nd2Se3 = 3 Na2Se + 2 NdN   −8.34 ± 0.4 eV
6 NaI + Nd2S3 = 3 Na2S + 2 NdI3   6.27 ± 0.4 eV

---

3 Rb2O + 2 NdCl3 → 6 RbCl + Nd2O3   −329 ± 7 kcal/mol
2 YI3 + La2O3 → Y2O3 + 2 LaI3   −52 ± 5 kcal/mol
3 SrF2 + 2 LaCl3 → 3 SrCl2 + 2 LaF3   −27 ± 3 kcal/mol

---

Rb2O + 2 In2O3 → Rb2In4O7   -32 ± 5 kcal/mol
3 CsCl + 2 BiCl3 → Cs3Bi2Cl9   -29 ± 2 kcal/mol
RhCl3 + SCl2 → RhSCl5   -2 ± 4 kcal/mol
MoO2 + MnO2 → MnMoO4   -26 ± 2 kcal/mol
ZnBr2 + 2 NaBr → Na2ZnBr4   -1 ± 1.2 kcal/mol
HfO2 + B2O3 → HfB2O5   -6 ± 3 kcal/mol

---

## Median bond lengths in relaxed crystals

Rb–O: neighbours 3; average length, median 2.79 Å; average length, middle 80% 2.75–2.92 Å; crystals 13; example RbTlO. Rb–O: neighbours 4; average length, median 2.84 Å; average length, middle 80% 2.76–2.90 Å; crystals 62; example Rb2ZnO2. Rb–O: neighbours 5; average length, median 2.89 Å; average length, middle 80% 2.78–3.08 Å; crystals 69; example Rb8NaBaAl11Si13O48. Rb–O: neighbours 6; average length, median 2.91 Å; average length, middle 80% 2.81–3.02 Å; crystals 95; example RbScO2. Rb–O: neighbours 7; average length, median 2.96 Å; average length, middle 80% 2.88–3.07 Å; crystals 26; example Rb4CO6. Rb–O: neighbours 8; average length, median 2.99 Å; average length, middle 80% 2.91–3.11 Å; crystals 97; example RbLiAgO2. Rb–O: neighbours 9; average length, median 3.03 Å; average length, middle 80% 2.96–3.14 Å; crystals 57; example Rb2Mo3TeO15. Rb–O: neighbours 10; average length, median 3.05 Å; average length, middle 80% 2.96–3.16 Å; crystals 72; example Rb2ZrMo3O12. Rb–O: neighbours 11; average length, median 3.07 Å; average length, middle 80% 3.05–3.33 Å; crystals 7; example Rb2Cr3O10. Rb–O: neighbours 12; average length, median 3.12 Å; average length, middle 80% 2.86–3.26 Å; crystals 141; example Rb3W12PO40. Rb–O: neighbours 15; average length, median 3.13 Å; average length, middle 80% 3.11–3.17 Å; crystals 5; example Rb2Mn2S3O12. Rb–O: neighbours 18; average length, median 3.49 Å; average length, middle 80% 3.46–3.49 Å; crystals 11; example Rb5W18O54.

---

## Mixtures of solids and their lowest-energy products at 0 K

2 Rb2O + Th -> 4 Rb + ThO2   -140 ± 3 kcal/mol
CoS + 3 Na2S -> Na6CoS4   -5 ± 6 kcal/mol
3 Eu2S3 + 2 Ac -> Ac2S3 + 6 EuS   -276 ± 30 kcal/mol
CuF2 + CeF3: no products of lower energy found
CsI + 2 EuI2 -> CsEu2I5   -5 ± 1.3 kcal/mol
BeS + H2S: no products of lower energy found
CaI2 + Sr -> Ca + SrI2   -7 ± 1.8 kcal/mol
ZrCl4 + Mn -> MnCl2 + ZrCl2   -15 ± 3 kcal/mol